# Relaxed crystal structure (calculated, ±0.05 eV per atom)

### BaLa3Sc4HO12
Space group Pm (No. 6), 21 atoms in the conventional cell
Cell: a = 5.724 Å, b = 8.162 Å, c = 5.813 Å, β = 90.94 °
Ba ×1; neighbours 12 O at 2.57–3.45 Å
La ×1; neighbours 10 O at 2.39–3.37 Å
La ×1; neighbours 9 O at 2.40–3.38 Å
La ×1; neighbours 12 O at 2.40–3.41 Å
Sc ×2; neighbours 6 O at 2.01–2.21 Å
Sc ×2; neighbours 6 O at 2.11–2.13 Å
H ×1; neighbours 1 O at 0.97 Å
O ×1; neighbours 2 Sc at 2.13 Å, 2 La at 2.39–3.37 Å, 2 Ba at 2.84–3.10 Å
O ×1; neighbours 1 H at 0.97 Å, 2 Sc at 2.21 Å, 2 La at 2.55–3.32 Å, 2 Ba at 2.57–3.17 Å
O ×1; neighbours 2 Sc at 2.12 Å, 4 La at 2.40–3.38 Å
O ×1; neighbours 2 Sc at 2.01 Å, 3 La at 2.40–3.41 Å
O ×2; neighbours 2 Sc at 2.07–2.12 Å, 3 La at 2.61–3.33 Å, 1 Ba at 2.62 Å
O ×2; neighbours 2 Sc at 2.10 Å, 2 La at 2.42–2.99 Å, 1 Ba at 2.83 Å
O ×2; neighbours 2 Sc at 2.11 Å, 2 La at 2.46–2.63 Å, 1 Ba at 3.02 Å
O ×2; neighbours 2 Sc at 2.08–2.13 Å, 3 La at 2.47–3.02 Å, 1 Ba at 3.45 Å
Volume 271.6 Å³ per formula unit, formation energy -76.16 eV per formula unit


# Relaxed crystal structures (±5 kJ/mol per atom)

### Na58Li26Ba38H
Space group F-43m (No. 216), 492 atoms in the conventional cell
Cell: a = 27.288 Å
Ba ×4 at 0.2500 0.7500 0.7500
Ba ×16 at 0.4059 0.4059 0.4059
Ba ×4 at 0.5000 0.5000 0.5000
Ba ×48 at 0.9083 0.5917 0.7076
Ba ×16 at 0.8431 0.8431 0.6569
Ba ×48 at 0.2474 0.4381 0.4381
Ba ×16 at 0.1558 0.3442 0.3442
Na ×48 at 0.3890 0.2971 0.2971
Na ×48 at 0.4534 0.5466 0.3557
Na ×48 at 0.9873 0.1722 0.3278
Na ×16 at 0.7997 0.7003 0.7003
Na ×24 at 0.7500 0.0901 0.2500
Na ×48 at 0.4819 0.8010 0.6990
Li ×24 at 0.1396 0.5000 0.5000
Li ×48 at 0.9738 0.3857 0.6143
Li ×16 at 0.9296 0.5704 0.5704
Li ×16 at 0.9627 0.4627 0.5373
H ×4 at 0.0000 0.5000 0.5000
Volume 5080.1 Å³ per formula unit, formation energy -287 kJ/mol

### LiBaNi3V2H2O10
Space group P1 (No. 1), 19 atoms in the conventional cell
Cell: a = 5.877 Å, b = 5.905 Å, c = 7.595 Å, α = 89.46 °, β = 69.22 °, γ = 60.50 °
Ba ×1 at 0.9682 0.0882 0.5113
Li ×1 at 0.4363 0.5189 0.3530
V ×1 at 0.8534 0.5842 0.2557
V ×1 at 0.1508 0.4348 0.7564
Ni ×1 at 0.0122 0.0083 0.0113
Ni ×1 at 0.5128 0.0042 0.9937
Ni ×1 at 0.4962 0.5178 0.0045
H ×1 at 0.4923 0.1903 0.2699
H ×1 at 0.5028 0.7399 0.7178
O ×1 at 0.0820 0.2269 0.1686
O ×1 at 0.0639 0.7368 0.2009
O ×1 at 0.9566 0.7780 0.8224
O ×1 at 0.9376 0.3011 0.8421
O ×1 at 0.5622 0.7274 0.1732
O ×1 at 0.4372 0.2982 0.8248
O ×1 at 0.2776 0.3406 0.5138
O ×1 at 0.6451 0.5857 0.4867
O ×1 at 0.5931 0.2119 0.1445
O ×1 at 0.4237 0.8006 0.8575
Volume 210.0 Å³ per formula unit, formation energy -3580 kJ/mol

### LiBaNi3V2H2O10
Space group P1 (No. 1), 19 atoms in the conventional cell
Cell: a = 5.827 Å, b = 6.045 Å, c = 7.672 Å, α = 111.08 °, β = 90.06 °, γ = 118.75 °
Ba ×1 at 0.5064 0.4855 0.5023
Li ×1 at 0.9017 0.2885 0.2574
V ×1 at 0.1168 0.7410 0.2526
V ×1 at 0.9112 0.3184 0.7233
Ni ×1 at 0.9808 0.9503 0.9521
Ni ×1 at 0.4985 0.4926 0.9886
Ni ×1 at 0.4769 0.9522 0.9524
H ×1 at 0.7141 0.9412 0.2499
H ×1 at 0.2641 0.0330 0.7094
O ×1 at 0.2477 0.5246 0.2095
O ×1 at 0.2384 0.9717 0.1449
O ×1 at 0.7753 0.5407 0.8191
O ×1 at 0.7697 0.0325 0.7974
O ×1 at 0.7714 0.5056 0.1942
O ×1 at 0.2712 0.5401 0.8134
O ×1 at 0.8569 0.2474 0.4838
O ×1 at 0.2014 0.9454 0.4852
O ×1 at 0.7050 0.9061 0.1148
O ×1 at 0.2959 0.0877 0.8481
Volume 216.0 Å³ per formula unit, formation energy -3563 kJ/mol

### Ba2MgH6
Space group P-3m1 (No. 164), 9 atoms in the conventional cell
Cell: a = 5.646 Å, c = 4.461 Å
Ba ×2 at 0.6667 0.3333 0.2674
Mg ×1 at 0.0000 0.0000 0.0000
H ×6 at 0.8283 0.6566 0.7727
Volume 123.2 Å³ per formula unit, formation energy -486 kJ/mol
Same arrangement of atoms: Rb2ZrF6, MgEu2H6, Cs2IrF6, K2GeF6

### Ba6Mg7H26
Space group Immm (No. 71), 78 atoms in the conventional cell
Cell: a = 5.730 Å, b = 11.788 Å, c = 14.776 Å
Ba ×8 at 0.0000 0.2591 0.1474
Ba ×4 at 0.5000 0.0000 0.1437
Mg ×4 at 0.0000 0.0000 0.2815
Mg ×4 at 0.5000 0.7581 0.0000
Mg ×4 at 0.2547 0.0000 0.5000
Mg ×2 at 0.0000 0.0000 0.0000
H ×16 at 0.2320 0.1127 0.2542
H ×8 at 0.7491 0.8853 0.0000
H ×8 at 0.7665 0.6626 0.0000
H ×8 at 0.5000 0.7749 0.8723
H ×4 at 0.5000 0.0000 0.4100
H ×4 at 0.0000 0.0000 0.4131
H ×4 at 0.0000 0.0000 0.1292
Volume 499.0 Å³ per formula unit, formation energy -1826 kJ/mol

### BaMg2RuH8
Space group P4_2/mmc (No. 131), 24 atoms in the conventional cell
Cell: a = 4.918 Å, c = 10.673 Å
Ba ×2 at 0.0000 0.5000 0.0000
Mg ×4 at 0.0000 0.5000 0.6403
H ×8 at 0.7441 0.7441 0.7500
H ×4 at 0.0000 0.7516 0.5000
H ×4 at 0.5000 0.5000 0.5930
Ru ×2 at 0.5000 0.5000 0.7500
Volume 129.1 Å³ per formula unit, formation energy -551 kJ/mol

### BaMn9V6H2O26
Space group Pa-3 (No. 205), 176 atoms in the conventional cell
Cell: a = 12.775 Å
Ba ×4 at 0.5000 0.0000 0.0000
Mn ×8 at 0.1751 0.8249 0.3249
Mn ×4 at 0.0000 0.0000 0.0000
Mn ×24 at 0.1933 0.9945 0.1601
V ×24 at 0.4269 0.9079 0.2539
H ×8 at 0.1987 0.1987 0.1987
O ×24 at 0.3572 0.9809 0.1698
O ×24 at 0.1783 0.9917 0.3303
O ×24 at 0.1687 0.0033 0.9933
O ×24 at 0.1669 0.8280 0.1572
O ×8 at 0.1551 0.1551 0.1551
Volume 521.2 Å³ per formula unit, formation energy -9917 kJ/mol

### Ba2MnV2HO9
Space group P2_1/m (No. 11), 30 atoms in the conventional cell
Cell: a = 7.858 Å, b = 6.174 Å, c = 9.014 Å, β = 112.54 °
Ba ×2 at 0.6788 0.7500 0.5922
Ba ×2 at 0.2649 0.7500 0.7595
Mn ×2 at 0.0000 0.0000 0.0000
V ×2 at 0.9509 0.2500 0.6682
V ×2 at 0.4489 0.7500 0.1755
H ×2 at 0.7410 0.7500 0.9855
O ×4 at 0.9947 0.0105 0.7852
O ×4 at 0.5076 0.9704 0.2978
O ×2 at 0.2115 0.7500 0.0508
O ×2 at 0.7293 0.2500 0.5466
O ×2 at 0.8353 0.7500 0.9373
O ×2 at 0.0709 0.2500 0.5505
O ×2 at 0.5688 0.7500 0.0546
Volume 201.9 Å³ per formula unit, formation energy -3851 kJ/mol